Reactions of Rb2S with sulfides of group 13 (calculated, machine-learned potential, ±2 kcal/mol)

B: reaction B2S3 + Rb2S -> 2 RbBS2; energy per formula unit of product -20 kcal/mol. Ga: reaction Ga2S3 + Rb2S -> 2 RbGaS2; energy per formula unit of product -27 kcal/mol. In: reaction In2S3 + Rb2S -> 2 RbInS2; energy per formula unit of product -23 kcal/mol.

* * *

Reactions of SrS with sulfides of group 14 (±0.16 eV)

element  reaction                 energy per formula unit of product (eV)
Si       SiS2 + 2 SrS -> Sr2SiS4  -0.64
Ge       GeS2 + 2 SrS -> Sr2GeS4  -0.40
Sn       SnS2 + 2 SrS -> Sr2SnS4  -0.11

* * *

Reactions of Ag2S with sulfides of group 13 (±2 kcal/mol)

element	reaction	reaction energy per formula unit formed (kcal/mol)
Al	Al2S3 + Ag2S → 2 AgAlS2	-8
Ga	Ga2S3 + Ag2S → 2 AgGaS2	-8
In	In2S3 + Ag2S → 2 AgInS2	-5

* * *

Average Mg voltages between lowest structures, 0 K (±0.13 V)

Rb2Cu4H5S4O20: step Rb2Cu4H5S4O20 to Rb2MgCu4H5S4O20; Mg per unit of it 0 to 1; voltage against Mg metal 3.27 V. CrS2: step MgCr2S4 to MgCrS2; Mg per unit of it 0.5 to 1; voltage against Mg metal 0.82 V. CuCr2S4: step CuCr2S4 to MgCu2Cr4S8; Mg per unit of it 0 to 0.5; voltage against Mg metal 1.45 V. CuS: step CuS to MgCu6S6; Mg per unit of it 0 to 0.17; voltage against Mg metal 1.38 V. Mo3S4: step MgMo6S8 to MgMo3S4; Mg per unit of it 0.5 to 1; voltage against Mg metal 1.15 V. TiS2: step TiS2 to MgTi4S8; Mg per unit of it 0 to 0.25; voltage against Mg metal 1.36 V.

* * *

Average K voltages between lowest structures, 0 K (±0.12 V)

| composition without K | step | K per unit of it | voltage against K metal (V) |
| --- | --- | --- | --- |
| TiS2 | TiS2 to KTiS2 | 0 to 1 | 1.93 |
| TiS3 | TiS3 to K2TiS3 | 0 to 2 | 2.37 |
| VS2 | VS2 to K3V5S10 | 0 to 0.6 | 2.35 |

* * *

XS in Fm-3m (No. 225): X = La, Ce, Nd, Pm, Sm, Er, Yb and Lu (±0.03 eV/atom)

LaS: a 5.832 Å; volume per formula unit 49.6 Å³; X–S distance 2.92 Å; energy of formation -2.387 eV/atom. CeS: a 5.729 Å; volume per formula unit 47.0 Å³; X–S distance 2.86 Å; energy of formation -2.377 eV/atom. NdS: a 5.661 Å; volume per formula unit 45.4 Å³; X–S distance 2.83 Å; energy of formation -2.372 eV/atom. PmS: a 5.630 Å; volume per formula unit 44.6 Å³; X–S distance 2.81 Å; energy of formation -2.395 eV/atom. SmS: a 5.709 Å; volume per formula unit 46.5 Å³; X–S distance 2.85 Å; energy of formation -2.407 eV/atom. ErS: a 5.412 Å; volume per formula unit 39.6 Å³; X–S distance 2.71 Å; energy of formation -2.258 eV/atom. YbS: a 5.654 Å; volume per formula unit 45.2 Å³; X–S distance 2.83 Å; energy of formation -2.384 eV/atom. LuS: a 5.336 Å; volume per formula unit 38.0 Å³; X–S distance 2.67 Å; energy of formation -2.097 eV/atom.

* * *

Reactions of Ho2S3 with sulfides of the alkali metals (±0.09 eV)

- Li: reaction Li2S + Ho2S3 → 2 LiHoS2, energy per formula unit of product -0.21 eV
- Na: reaction Na2S + Ho2S3 → 2 NaHoS2, energy per formula unit of product -0.65 eV
- K: reaction K2S + Ho2S3 → 2 KHoS2, energy per formula unit of product -0.85 eV
- Rb: reaction Rb2S + Ho2S3 → 2 RbHoS2, energy per formula unit of product -0.82 eV
- Cs: reaction Cs2S + Ho2S3 → 2 CsHoS2, energy per formula unit of product -0.77 eV

* * *

Reactions of Cr2S3 with sulfides of the lanthanides (±5 kcal/mol)

element: La, Ce, Pr, Nd, Sm, Tb, Dy, Ho, Er, Tm, Lu
reaction: 3 La2S3 + Cr2S3 ⟶ 2 La3CrS6, 3 Ce2S3 + Cr2S3 ⟶ 2 Ce3CrS6, 3 Pr2S3 + Cr2S3 ⟶ 2 Pr3CrS6, 3 Nd2S3 + Cr2S3 ⟶ 2 Nd3CrS6, 3 Sm2S3 + Cr2S3 ⟶ 2 Sm3CrS6, 3 Tb2S3 + Cr2S3 ⟶ 2 Tb3CrS6, 3 Dy2S3 + Cr2S3 ⟶ 2 Dy3CrS6, 3 Ho2S3 + Cr2S3 ⟶ 2 Ho3CrS6, 3 Er2S3 + Cr2S3 ⟶ 2 Er3CrS6, 3 Tm2S3 + Cr2S3 ⟶ 2 Tm3CrS6, 3 Lu2S3 + Cr2S3 ⟶ 2 Lu3CrS6
reaction energy per formula unit formed (kcal/mol): 2, -1, -1, -2, -3, -3, -4, -4, -4, -2, -1

* * *

Reactions of K2S with sulfides of the lanthanides (±0.09 eV)

| element | reaction | energy per formula unit of product (eV) |
| --- | --- | --- |
| La | La2S3 + K2S -> 2 KLaS2 | -0.56 |
| Ce | Ce2S3 + K2S -> 2 KCeS2 | -0.60 |
| Pr | Pr2S3 + K2S -> 2 KPrS2 | -0.60 |
| Nd | Nd2S3 + K2S -> 2 KNdS2 | -0.63 |
| Sm | Sm2S3 + K2S -> 2 KSmS2 | -0.70 |
| Eu | Eu2S3 + K2S -> 2 KEuS2 | -0.73 |
| Gd | Gd2S3 + K2S -> 2 KGdS2 | -0.72 |
| Tb | Tb2S3 + K2S -> 2 KTbS2 | -0.77 |
| Dy | Dy2S3 + K2S -> 2 KDyS2 | -0.82 |
| Ho | Ho2S3 + K2S -> 2 KHoS2 | -0.85 |
| Er | Er2S3 + K2S -> 2 KErS2 | -0.87 |
| Lu | Lu2S3 + K2S -> 2 KLuS2 | -0.92 |

* * *

Reactions of As2S3 with sulfides of the alkali metals (±15 kJ/mol)

- Li: reaction 3 Li2S + As2S3 → 2 Li3AsS3, reaction energy per formula unit formed -18 kJ/mol
- Na: reaction 3 Na2S + As2S3 → 2 Na3AsS3, reaction energy per formula unit formed -90 kJ/mol
- K: reaction 3 K2S + As2S3 → 2 K3AsS3, reaction energy per formula unit formed -167 kJ/mol